## Crystal structure (computed, machine-learned potential, ±1.2 kcal/mol per atom)

EuZnGa
Space group C2/m (No. 12), 12 atoms in the conventional cell
Cell: a = 10.659 Å, b = 4.603 Å, c = 7.599 Å, β = 134.29 °
Eu ×4 at 0.0465 0.5000 0.8006
Zn ×4 at 0.1663 0.0000 0.2288
Ga ×4 at 0.3387 0.5000 0.3958
Volume 66.7 Å³ per formula unit, formation energy -32 kcal/mol